# Relaxed crystal structures (calculated, ±0.03 eV per atom)

Zn3As2O8
Space group P2_1/c (No. 14), 52 atoms in the conventional cell
Cell: a = 6.598 Å, b = 8.809 Å, c = 10.918 Å, β = 93.58 °
Zn ×4 at 0.7458 0.1463 0.6347; neighbours 5 O at 1.95–2.21 Å
Zn ×4 at 0.1188 0.0224 0.8845; neighbours 5 O at 2.02–2.12 Å
Zn ×4 at 0.4168 0.2857 0.9230; neighbours 5 O at 1.99–2.07 Å
As ×4 at 0.9158 0.1291 0.3649; neighbours 4 O at 1.66–1.70 Å
As ×4 at 0.3937 0.0599 0.1474; neighbours 4 O at 1.68–1.69 Å
O ×4 at 0.3732 0.4537 0.8008; neighbours 1 As at 1.69 Å, 2 Zn at 2.00 Å
O ×4 at 0.9769 0.5531 0.8586; neighbours 1 As at 1.66 Å, 1 Zn at 2.00 Å
O ×4 at 0.1750 0.5024 0.5771; neighbours 1 As at 1.68 Å, 2 Zn at 2.02–2.12 Å
O ×4 at 0.8360 0.3334 0.7170; neighbours 1 As at 1.70 Å, 2 Zn at 1.95–2.03 Å
O ×4 at 0.5767 0.5661 0.6184; neighbours 1 As at 1.68 Å, 2 Zn at 1.99–2.05 Å
O ×4 at 0.1057 0.2488 0.4073; neighbours 1 As at 1.68 Å, 2 Zn at 2.03–2.07 Å
O ×4 at 0.4494 0.2383 0.1079; neighbours 1 As at 1.68 Å, 2 Zn at 2.06–2.21 Å
O ×4 at 0.7171 0.1565 0.4530; neighbours 1 As at 1.69 Å, 2 Zn at 1.98–2.05 Å
Volume 158.3 Å³ per formula unit, formation energy -22.22 eV per formula unit

---

Y5IrBr9
Space group I4_1/a (No. 88), 240 atoms in the conventional cell, origin choice 2
Cell: a = 12.633 Å, c = 44.838 Å
Y ×16 at 0.0451 0.3912 0.0382; neighbours 5 Br at 2.85–3.08 Å
Y ×16 at 0.0533 0.4195 0.1604; neighbours 3 Br at 2.95–2.99 Å
Y ×16 at 0.2265 0.4875 0.0963; neighbours 5 Br at 2.87–2.96 Å
Y ×16 at 0.5481 0.9260 0.4053; neighbours 5 Br at 2.85–3.10 Å
Y ×16 at 0.5488 0.9019 0.0337; neighbours 6 Br at 2.70–2.85 Å
Ir ×16 at 0.0394 0.3763 0.0988; neighbours 3 Ir at 3.34 Å
Br ×16 at 0.2498 0.4964 0.0319; neighbours 3 Y at 2.85–2.92 Å
Br ×16 at 0.0511 0.3899 0.3421; neighbours 3 Y at 2.85–3.10 Å
Br ×16 at 0.5552 0.9090 0.4697; neighbours 3 Y at 2.85–3.08 Å
Br ×16 at 0.0494 0.4061 0.2269; neighbours 3 Y at 2.87–2.99 Å
Br ×16 at 0.7321 0.9814 0.1586; neighbours 3 Y at 2.87–2.99 Å
Br ×16 at 0.5615 0.8778 0.3425; neighbours 3 Y at 2.88–2.95 Å
Br ×16 at 0.5682 0.9005 0.0937; neighbours 2 Y at 2.70–2.96 Å
Br ×16 at 0.0561 0.4061 0.4708; neighbours 2 Y at 2.77–2.82 Å
Br ×16 at 0.5472 0.8931 0.2192; neighbours 2 Y at 2.76–2.79 Å
Volume 447.2 Å³ per formula unit, formation energy -28.52 eV per formula unit
Same arrangement of atoms: Sc5IrCl9, Tb5RhBr9, Sc5OsCl9, Ho5IrBr9

---

NaMnCPO7
Space group P-1 (No. 2), 44 atoms in the conventional cell
Cell: a = 6.033 Å, b = 9.146 Å, c = 9.906 Å, α = 87.85 °, β = 87.54 °, γ = 85.66 °
Na ×2 at 0.9084 0.7754 0.3565; neighbours 7 O at 2.24–2.73 Å
Na ×2 at 0.6079 0.7899 0.8427; neighbours 5 O at 2.24–2.77 Å
Mn ×2 at 0.2378 0.6560 0.6353; neighbours 6 O at 1.88–1.92 Å, 1 C at 2.34 Å
Mn ×2 at 0.2412 0.6519 0.1342; neighbours 6 O at 1.86–1.91 Å, 1 C at 2.35 Å
P ×2 at 0.7571 0.5634 0.6048; neighbours 4 O at 1.52–1.54 Å
P ×2 at 0.7549 0.5622 0.1078; neighbours 4 O at 1.52–1.54 Å
C ×2 at 0.2538 0.9034 0.5679; neighbours 3 O at 1.21–1.33 Å, 1 Mn at 2.34 Å
C ×2 at 0.2496 0.9023 0.0750; neighbours 3 O at 1.21–1.33 Å, 1 Mn at 2.35 Å
O ×2 at 0.7487 0.9683 0.4671; neighbours 1 C at 1.21 Å, 1 Na at 2.24 Å
O ×2 at 0.7442 0.9688 0.9559; neighbours 1 C at 1.21 Å, 1 Na at 2.24 Å
O ×2 at 0.2318 0.8511 0.6941; neighbours 1 C at 1.33 Å, 1 Mn at 1.90 Å, 1 Na at 2.77 Å
O ×2 at 0.2080 0.8461 0.1975; neighbours 1 C at 1.32 Å, 1 Mn at 1.90 Å, 1 Na at 2.45 Å
O ×2 at 0.2742 0.7908 0.4871; neighbours 1 C at 1.32 Å, 1 Mn at 1.90 Å, 1 Na at 2.62 Å
O ×2 at 0.2877 0.7921 0.9918; neighbours 1 C at 1.33 Å, 1 Mn at 1.90 Å, 1 Na at 2.38 Å
O ×2 at 0.9305 0.6789 0.6071; neighbours 1 P at 1.54 Å, 1 Mn at 1.88 Å, 1 Na at 2.61 Å
O ×2 at 0.5453 0.6422 0.6659; neighbours 1 P at 1.53 Å, 1 Mn at 1.89 Å, 1 Na at 2.31 Å
O ×2 at 0.9312 0.6744 0.1139; neighbours 1 P at 1.54 Å, 1 Mn at 1.88 Å, 1 Na at 2.60 Å
O ×2 at 0.5434 0.6421 0.1683; neighbours 1 P at 1.53 Å, 1 Mn at 1.86 Å
O ×2 at 0.7323 0.5254 0.4572; neighbours 1 P at 1.53 Å, 1 Mn at 1.92 Å, 1 Na at 2.73 Å
O ×2 at 0.1729 0.5736 0.3113; neighbours 1 P at 1.52 Å, 1 Mn at 1.91 Å, 1 Na at 2.39 Å
O ×2 at 0.7258 0.5282 0.9587; neighbours 1 P at 1.54 Å, 1 Mn at 1.91 Å, 1 Na at 2.68 Å
O ×2 at 0.1806 0.5783 0.8119; neighbours 1 P at 1.52 Å, 1 Mn at 1.89 Å
Volume 136.1 Å³ per formula unit, formation energy -22.19 eV per formula unit

---

Ca11Te2N10
Space group P2_1/c (No. 14), 46 atoms in the conventional cell
Cell: a = 3.776 Å, b = 14.675 Å, c = 15.216 Å, β = 100.32 °
Ca ×2 at 0.5000 0.5000 0.0000; neighbours 8 N at 2.29–2.74 Å
Ca ×4 at 0.1851 0.0414 0.6994; neighbours 6 N at 2.46–2.96 Å
Ca ×4 at 0.0243 0.2122 0.5252; neighbours 6 N at 2.51–2.79 Å
Ca ×4 at 0.2143 0.3464 0.7936; neighbours 4 N at 2.24–2.54 Å
Ca ×4 at 0.1186 0.6164 0.6057; neighbours 3 N at 2.37–2.48 Å
Ca ×4 at 0.5790 0.0870 0.1083; neighbours 3 N at 2.37–2.43 Å
Te ×4 at 0.3488 0.7140 0.7954; neighbours 1 N at 2.06 Å
N ×4 at 0.9939 0.9247 0.5758; neighbours 1 N at 1.25 Å, 5 Ca at 2.29–2.64 Å
N ×4 at 0.8582 0.5278 0.3086; neighbours 6 Ca at 2.40–2.96 Å
N ×4 at 0.5636 0.8275 0.0258; neighbours 5 Ca at 2.37–2.79 Å
N ×4 at 0.7351 0.1126 0.3791; neighbours 1 N at 1.25 Å, 5 Ca at 2.24–2.74 Å
N ×4 at 0.6118 0.3833 0.1053; neighbours 1 Te at 2.06 Å, 5 Ca at 2.33–2.72 Å
Volume 414.7 Å³ per formula unit, formation energy -15.79 eV per formula unit

---

# Relaxed crystal structures (±0.05 eV/atom)

Ga4O5
Space group C2/c (No. 15), 36 atoms in the conventional cell
Cell: a = 8.601 Å, b = 11.410 Å, c = 6.106 Å, β = 133.36 °
Ga ×8; neighbours 3 O at 1.89–1.94 Å, 1 Ga at 2.38 Å
Ga ×8; neighbours 4 O at 1.80–1.93 Å
O ×8; neighbours 3 Ga at 1.89–1.93 Å
O ×8; neighbours 3 Ga at 1.84–1.94 Å
O ×4; neighbours 2 Ga at 1.80 Å
Volume 108.9 Å³ per formula unit, formation energy -1.908 eV/atom

Er10Ru10C19
Space group Cm (No. 8), 78 atoms in the conventional cell
Cell: a = 14.499 Å, b = 7.185 Å, c = 9.967 Å, β = 111.31 °
Er ×2; neighbours 9 C at 2.61–3.11 Å, 6 Ru at 3.02–3.29 Å, 6 Er at 3.54–3.82 Å
Er ×2; neighbours 10 C at 2.66–2.77 Å, 6 Ru at 3.11–3.32 Å, 8 Er at 3.57–4.52 Å
Er ×2; neighbours 6 C at 2.51–2.60 Å, 6 Ru at 2.93–3.15 Å, 8 Er at 3.46–4.32 Å
Er ×2; neighbours 6 C at 2.51–2.65 Å, 6 Ru at 2.96–3.16 Å, 8 Er at 3.46–4.32 Å
Er ×2; neighbours 6 C at 2.51–2.64 Å, 6 Ru at 2.85–2.93 Å, 8 Er at 3.57–4.36 Å
Er ×2; neighbours 6 C at 2.52–2.64 Å, 6 Ru at 2.87–3.00 Å, 8 Er at 3.33–4.35 Å
Er ×2; neighbours 7 C at 2.51–2.75 Å, 8 Ru at 2.82–4.18 Å, 7 Er at 3.47–4.70 Å
Er ×2; neighbours 7 C at 2.54–2.75 Å, 8 Ru at 2.81–4.14 Å, 7 Er at 3.33–4.70 Å
Er ×2; neighbours 8 C at 2.58–2.64 Å, 6 Ru at 2.94–3.08 Å, 8 Er at 3.46–4.52 Å
Er ×2; neighbours 8 C at 2.59–2.61 Å, 6 Ru at 2.94–3.08 Å, 8 Er at 3.46–4.51 Å
Ru ×4; neighbours 4 C at 2.10–2.20 Å, 3 Ru at 2.79–3.08 Å, 6 Er at 2.81–3.32 Å
Ru ×4; neighbours 5 C at 2.08–2.23 Å, 7 Er at 2.84–4.14 Å, 2 Ru at 3.54–3.65 Å
Ru ×4; neighbours 5 C at 2.08–2.24 Å, 7 Er at 2.85–4.18 Å, 1 Ru at 3.44 Å
Ru ×4; neighbours 4 C at 2.07–2.20 Å, 3 Ru at 2.69–3.00 Å, 6 Er at 2.91–3.15 Å
Ru ×4; neighbours 4 C at 2.07–2.20 Å, 3 Ru at 2.69–3.01 Å, 6 Er at 2.92–3.16 Å
C ×2; neighbours 6 Ru at 2.20 Å, 3 Er at 2.75–3.11 Å
C ×4; neighbours 1 C at 1.47 Å, 3 Ru at 2.07–2.10 Å, 3 Er at 2.58–2.77 Å
C ×4; neighbours 1 C at 1.36 Å, 2 Ru at 2.08–2.16 Å, 4 Er at 2.51–2.65 Å
C ×4; neighbours 1 C at 1.36 Å, 2 Ru at 2.08–2.16 Å, 4 Er at 2.56–2.60 Å
C ×4; neighbours 1 C at 1.36 Å, 2 Ru at 2.13–2.22 Å, 4 Er at 2.51–2.62 Å
C ×4; neighbours 1 C at 1.36 Å, 2 Ru at 2.13–2.22 Å, 4 Er at 2.51–2.61 Å
C ×4; neighbours 1 C at 1.37 Å, 2 Ru at 2.13–2.23 Å, 4 Er at 2.60–2.66 Å
C ×4; neighbours 1 C at 1.37 Å, 2 Ru at 2.13–2.24 Å, 4 Er at 2.59–2.66 Å
C ×4; neighbours 1 C at 1.37 Å, 2 Ru at 2.14–2.23 Å, 4 Er at 2.54–2.77 Å
C ×4; neighbours 1 C at 1.37 Å, 2 Ru at 2.14–2.23 Å, 4 Er at 2.54–2.77 Å
Volume 483.6 Å³ per formula unit, formation energy -0.327 eV/atom

MgY4Ni
Space group F-43m (No. 216), 96 atoms in the conventional cell
Cell: a = 13.652 Å
Y ×24; neighbours 2 Ni at 2.81 Å, 2 Mg at 3.53 Å, 10 Y at 3.62–3.67 Å
Y ×24; neighbours 2 Mg at 3.30 Å, 2 Ni at 3.50 Å, 10 Y at 3.51–3.62 Å
Y ×16; neighbours 3 Ni at 2.80 Å, 3 Mg at 3.49 Å, 9 Y at 3.51–3.72 Å
Mg ×16; neighbours 3 Mg at 3.06 Å, 9 Y at 3.30–3.53 Å
Ni ×16; neighbours 9 Y at 2.80–3.50 Å
Volume 159.0 Å³ per formula unit, formation energy -0.203 eV/atom

NiPO4
Space group Cc (No. 9), 192 atoms in the conventional cell
Cell: a = 17.269 Å, b = 9.780 Å, c = 16.852 Å, β = 111.01 °
Ni ×4; neighbours 4 O at 1.82–1.84 Å
Ni ×4; neighbours 4 O at 1.82 Å
Ni ×4; neighbours 4 O at 1.82 Å
Ni ×4; neighbours 4 O at 1.82–1.84 Å
Ni ×4; neighbours 4 O at 1.82 Å
Ni ×4; neighbours 4 O at 1.82–1.84 Å
Ni ×4; neighbours 4 O at 1.82 Å
Ni ×4; neighbours 4 O at 1.82 Å
P ×4; neighbours 4 O at 1.52–1.54 Å
P ×4; neighbours 4 O at 1.53 Å
P ×4; neighbours 4 O at 1.53 Å
P ×4; neighbours 4 O at 1.53 Å
P ×4; neighbours 4 O at 1.53 Å
P ×4; neighbours 4 O at 1.53 Å
P ×4; neighbours 4 O at 1.53 Å
P ×4; neighbours 4 O at 1.53–1.54 Å
O ×4; neighbours 1 P at 1.53 Å, 1 Ni at 1.82 Å
O ×4; neighbours 1 P at 1.53 Å, 1 Ni at 1.84 Å
O ×4; neighbours 1 P at 1.53 Å, 1 Ni at 1.82 Å
O ×4; neighbours 1 P at 1.52 Å, 1 Ni at 1.83 Å
O ×4; neighbours 1 P at 1.54 Å, 1 Ni at 1.82 Å
O ×4; neighbours 1 P at 1.53 Å, 1 Ni at 1.84 Å
O ×4; neighbours 1 P at 1.53 Å, 1 Ni at 1.83 Å
O ×4; neighbours 1 P at 1.53 Å, 1 Ni at 1.82 Å
O ×4; neighbours 1 P at 1.54 Å, 1 Ni at 1.83 Å
O ×4; neighbours 1 P at 1.53 Å, 1 Ni at 1.83 Å
O ×4; neighbours 1 P at 1.53 Å, 1 Ni at 1.83 Å
O ×4; neighbours 1 P at 1.54 Å, 1 Ni at 1.82 Å
O ×4; neighbours 1 P at 1.53 Å, 1 Ni at 1.84 Å
O ×4; neighbours 1 P at 1.53 Å, 1 Ni at 1.82 Å
O ×4; neighbours 1 P at 1.54 Å, 1 Ni at 1.82 Å
O ×4; neighbours 1 P at 1.54 Å, 1 Ni at 1.83 Å
O ×4; neighbours 1 P at 1.53 Å, 1 Ni at 1.83 Å
O ×4; neighbours 1 P at 1.53 Å, 1 Ni at 1.82 Å
O ×4; neighbours 1 P at 1.53 Å, 1 Ni at 1.82 Å
O ×4; neighbours 1 P at 1.53 Å, 1 Ni at 1.83 Å
O ×4; neighbours 1 P at 1.54 Å, 1 Ni at 1.83 Å
O ×4; neighbours 1 P at 1.53 Å, 1 Ni at 1.84 Å
O ×4; neighbours 1 P at 1.54 Å, 1 Ni at 1.83 Å
O ×4; neighbours 1 P at 1.54 Å, 1 Ni at 1.83 Å
O ×4; neighbours 1 P at 1.54 Å, 1 Ni at 1.83 Å
O ×4; neighbours 1 P at 1.53 Å, 1 Ni at 1.82 Å
O ×4; neighbours 1 P at 1.53 Å, 1 Ni at 1.82 Å
O ×4; neighbours 1 P at 1.54 Å, 1 Ni at 1.83 Å
O ×4; neighbours 1 P at 1.54 Å, 1 Ni at 1.82 Å
O ×4; neighbours 1 P at 1.54 Å, 1 Ni at 1.83 Å
O ×4; neighbours 1 P at 1.53 Å, 1 Ni at 1.83 Å
O ×4; neighbours 1 P at 1.53 Å, 1 Ni at 1.82 Å
Volume 83.0 Å³ per formula unit, formation energy -1.713 eV/atom